## Crystal structures (computed, machine-learned potential, ±0.05 eV/atom)

Li2LuIn
Space group Fm-3m (No. 225), 16 atoms in the conventional cell
Cell: a = 6.700 Å
Li ×8 at 0.2500 0.2500 0.7500; neighbours 4 In at 2.90 Å, 4 Lu at 2.90 Å
Lu ×4 at 0.0000 0.0000 0.5000; neighbours 8 Li at 2.90 Å, 6 In at 3.35 Å
In ×4 at 0.5000 0.0000 0.5000; neighbours 8 Li at 2.90 Å, 6 Lu at 3.35 Å
Volume 75.2 Å³ per formula unit, formation energy -0.300 eV/atom
Same arrangement of atoms: Li2CdBi, MgTbAu2, MgEuCd2, TcAuAl2

LiLu2In
Space group Fm-3m (No. 225), 16 atoms in the conventional cell
Cell: a = 7.241 Å
Li ×4 at 0.5000 0.0000 0.5000; neighbours 8 Lu at 3.14 Å
Lu ×8 at 0.2500 0.7500 0.7500; neighbours 4 Li at 3.14 Å, 4 In at 3.14 Å, 6 Lu at 3.62 Å
In ×4 at 0.0000 0.5000 0.0000; neighbours 8 Lu at 3.14 Å
Volume 94.9 Å³ per formula unit, formation energy -0.296 eV/atom
Same arrangement of atoms: Tm2RuZn, Ca2RhCu, MgCe2In

## Crystal structure (±5 kJ/mol per atom)

### Li2MgIn
Space group Fm-3m (No. 225), 16 atoms in the conventional cell
Cell: a = 6.638 Å
Li ×8 at 0.2500 0.2500 0.2500
Mg ×4 at 0.5000 0.5000 0.0000
In ×4 at 0.5000 0.5000 0.5000
Volume 73.1 Å³ per formula unit, formation energy -94 kJ/mol